# Crystal structures (calculated, ±5 kJ/mol per atom)

### MgBi
Space group R-3m (No. 166), 6 atoms in the conventional cell
Cell: a = 3.935 Å, c = 12.002 Å
Mg ×3 at 0.0000 0.0000 0.5000; neighbours 6 Bi at 3.03 Å
Bi ×3 at 0.3333 0.6667 0.6667; neighbours 6 Mg at 3.03 Å
Volume 53.6 Å³ per formula unit, formation energy -38 kJ/mol

### CoTi3S6
Space group R-3 (No. 148), 30 atoms in the conventional cell
Cell: a = 5.855 Å, c = 16.888 Å
Ti ×3 at 0.0000 0.0000 0.5000; neighbours 6 S at 2.42 Å
Ti ×6 at 0.6667 0.3333 0.5026; neighbours 6 S at 2.41–2.45 Å
Co ×3 at 0.6667 0.3333 0.3333; neighbours 6 S at 2.38 Å
S ×18 at 0.3312 0.3335 0.5857; neighbours 1 Co at 2.38 Å, 3 Ti at 2.41–2.45 Å
Volume 167.1 Å³ per formula unit, formation energy -1303 kJ/mol

### Mg16BeAl12
Space group R3m (No. 160), 87 atoms in the conventional cell
Cell: a = 14.613 Å, c = 9.165 Å
Mg ×9 at 0.0936 0.9064 0.4874; neighbours 5 Al at 2.91–3.07 Å, 6 Mg at 3.03–3.32 Å
Mg ×9 at 0.8659 0.1341 0.4513; neighbours 5 Al at 2.96–3.10 Å, 7 Mg at 2.99–3.10 Å
Mg ×9 at 0.7830 0.2170 0.2190; neighbours 4 Mg at 2.99–3.12 Å, 6 Al at 3.03–3.13 Å
Mg ×3 at 0.0000 0.0000 0.9968; neighbours 1 Be at 2.63 Å, 12 Al at 3.09–3.26 Å, 3 Mg at 3.12 Å
Mg ×18 at 0.0409 0.6817 0.3641; neighbours 5 Al at 2.86–3.09 Å, 7 Mg at 3.02–3.32 Å
Be ×3 at 0.0000 0.0000 0.2836; neighbours 1 Mg at 2.63 Å
Al ×9 at 0.9368 0.0632 0.7085; neighbours 3 Al at 2.68–2.77 Å, 8 Mg at 2.91–3.09 Å
Al ×9 at 0.2061 0.7939 0.6081; neighbours 3 Al at 2.68–2.76 Å, 8 Mg at 2.92–3.26 Å
Al ×18 at 0.0003 0.8183 0.1853; neighbours 3 Al at 2.65–2.76 Å, 7 Mg at 2.86–3.17 Å
Volume 565.0 Å³ per formula unit, formation energy 37 kJ/mol

### YB2
Space group P6/mmm (No. 191), 3 atoms in the conventional cell
Cell: a = 3.292 Å, c = 3.828 Å
Y ×1 at 0.0000 0.0000 0.0000; neighbours 12 B at 2.70 Å, 8 Y at 3.29–3.83 Å
B ×2 at 0.3333 0.6667 0.5000; neighbours 3 B at 1.90 Å, 6 Y at 2.70 Å
Volume 35.9 Å³ per formula unit, formation energy -189 kJ/mol

### BaSrEuBiO6
Space group P-1 (No. 2), 20 atoms in the conventional cell
Cell: a = 6.016 Å, b = 6.038 Å, c = 8.514 Å, α = 89.80 °, β = 89.73 °, γ = 89.83 °
Ba ×2 at 0.0056 0.0245 0.7503; neighbours 11 O at 2.68–3.60 Å
Sr ×2 at 0.4929 0.5322 0.7486; neighbours 8 O at 2.55–3.11 Å
Eu ×1 at 0.5000 0.0000 0.0000; neighbours 6 O at 2.26–2.28 Å
Eu ×1 at 0.0000 0.5000 0.5000; neighbours 6 O at 2.25–2.29 Å
Bi ×1 at 0.0000 0.5000 0.0000; neighbours 6 O at 2.08 Å
Bi ×1 at 0.5000 0.0000 0.5000; neighbours 6 O at 2.08–2.10 Å
O ×2 at 0.7924 0.2287 0.0338; neighbours 1 Bi at 2.08 Å, 1 Eu at 2.26 Å, 2 Ba at 2.68–3.00 Å, 1 Sr at 2.90 Å
O ×2 at 0.6970 0.7203 0.4533; neighbours 1 Bi at 2.10 Å, 1 Eu at 2.29 Å, 2 Sr at 2.58–3.01 Å, 1 Ba at 2.92 Å
O ×2 at 0.7263 0.7038 0.0491; neighbours 1 Bi at 2.09 Å, 1 Eu at 2.28 Å, 2 Sr at 2.59–3.11 Å, 2 Ba at 2.88–3.60 Å
O ×2 at 0.7736 0.2063 0.4706; neighbours 1 Bi at 2.08 Å, 1 Eu at 2.25 Å, 2 Ba at 2.69–2.97 Å, 1 Sr at 2.92 Å
O ×2 at 0.5642 0.9599 0.7389; neighbours 1 Bi at 2.09 Å, 1 Eu at 2.27 Å, 1 Sr at 2.62 Å, 2 Ba at 2.69–3.38 Å
O ×2 at 0.9154 0.5012 0.7615; neighbours 1 Bi at 2.10 Å, 1 Eu at 2.28 Å, 1 Sr at 2.55 Å, 2 Ba at 2.93–3.21 Å
Volume 154.7 Å³ per formula unit, formation energy -2485 kJ/mol

### V3Cd
Space group Cmcm (No. 63), 16 atoms in the conventional cell
Cell: a = 6.296 Å, b = 8.991 Å, c = 4.319 Å
V ×8 at 0.2182 0.3851 0.7500; neighbours 10 V at 2.56–3.55 Å, 4 Cd at 2.71–2.80 Å
V ×4 at 0.5000 0.1260 0.7500; neighbours 10 V at 2.56–3.13 Å, 4 Cd at 3.11–3.15 Å
Cd ×4 at 0.5000 0.3753 0.2500; neighbours 12 V at 2.71–3.15 Å, 2 Cd at 3.11 Å
Volume 61.1 Å³ per formula unit, formation energy 76 kJ/mol

### Mg6ZnMnO8
Space group P4/mmm (No. 123), 16 atoms in the conventional cell
Cell: a = 4.233 Å, c = 8.461 Å
Mg ×1 at 0.0000 0.0000 0.5000; neighbours 6 O at 2.05–2.12 Å
Mg ×1 at 0.5000 0.5000 0.5000; neighbours 6 O at 2.10–2.12 Å
Mg ×4 at 0.5000 0.0000 0.7475; neighbours 6 O at 2.09–2.14 Å
Mn ×1 at 0.0000 0.0000 0.0000; neighbours 6 O at 2.12–2.18 Å
Zn ×1 at 0.5000 0.5000 0.0000; neighbours 6 O at 2.12–2.14 Å
O ×2 at 0.0000 0.0000 0.7427; neighbours 5 Mg at 2.05–2.12 Å, 1 Mn at 2.18 Å
O ×2 at 0.5000 0.5000 0.7476; neighbours 5 Mg at 2.10–2.12 Å, 1 Zn at 2.14 Å
O ×2 at 0.5000 0.0000 0.0000; neighbours 2 Zn at 2.12 Å, 2 Mn at 2.12 Å, 2 Mg at 2.14 Å
O ×2 at 0.5000 0.0000 0.5000; neighbours 6 Mg at 2.09–2.12 Å
Volume 151.6 Å³ per formula unit, formation energy -4327 kJ/mol

### Na2In3Ta5Si6S6O48
Space group P1 (No. 1), 210 atoms in the conventional cell
Cell: a = 8.687 Å, b = 15.121 Å, c = 22.655 Å, α = 89.93 °, β = 89.47 °, γ = 89.75 °
Na: neighbours 5 to 7 O at 2.27–3.05 Å
Ta: neighbours 6 O at 1.81–2.24 Å
In: neighbours 6 O at 1.95–2.39 Å
Si: neighbours 4 O at 1.55–1.70 Å
S: neighbours 4 O at 1.43–1.52 Å
O: neighbours 0 to 1 Si at 1.55–1.70 Å, 0 to 1 In at 1.95–2.39 Å, 0 to 1 Na at 2.27–3.05 Å, 0 to 1 S at 1.43–1.52 Å, 0 to 1 Ta at 1.81–2.24 Å
Volume 991.9 Å³ per formula unit, formation energy -16036 kJ/mol